## Relaxed crystal structures (calculated, from a machine-learned potential, ±0.05 eV per atom)

MgV6O5F19
Space group P1 (No. 1), 31 atoms in the conventional cell
Cell: a = 5.129 Å, b = 5.353 Å, c = 14.202 Å, α = 79.98 °, β = 89.99 °, γ = 89.91 °
Mg ×1; neighbours 4 F at 1.89–2.07 Å, 2 O at 2.11–2.34 Å
V ×1; neighbours 5 F at 1.69–1.93 Å, 1 O at 2.05 Å
V ×1; neighbours 2 O at 1.66–2.01 Å, 4 F at 1.75–2.10 Å
V ×1; neighbours 2 O at 1.60–2.13 Å, 4 F at 1.72–2.25 Å
V ×1; neighbours 1 O at 1.61 Å, 5 F at 1.72–2.20 Å
V ×1; neighbours 2 O at 1.70–2.07 Å, 4 F at 1.73–2.20 Å
V ×1; neighbours 2 O at 1.59–2.14 Å, 4 F at 1.72–2.24 Å
O ×1; neighbours 2 V at 1.60–2.14 Å
O ×1; neighbours 2 V at 1.61–2.05 Å
O ×1; neighbours 2 V at 1.70–2.01 Å, 1 Mg at 2.11 Å
O ×1; neighbours 2 V at 1.59–2.13 Å
O ×1; neighbours 2 V at 1.66–2.07 Å, 1 Mg at 2.34 Å
F ×1; neighbours 2 V at 1.78–2.24 Å
F ×1; neighbours 1 V at 1.84 Å, 1 Mg at 1.93 Å
F ×1; neighbours 1 V at 1.75 Å
F ×1; neighbours 1 V at 1.75 Å
F ×1; neighbours 1 Mg at 1.89 Å, 1 V at 1.95 Å
F ×1; neighbours 1 V at 1.72 Å
F ×1; neighbours 1 V at 1.73 Å
F ×1; neighbours 2 V at 1.91–1.93 Å
F ×1; neighbours 2 V at 1.91–1.93 Å
F ×1; neighbours 2 V at 1.88–2.10 Å
F ×1; neighbours 2 V at 1.78–2.25 Å
F ×1; neighbours 1 V at 1.72 Å
F ×1; neighbours 1 V at 1.73 Å
F ×1; neighbours 1 V at 1.75 Å
F ×1; neighbours 1 Mg at 1.92 Å, 1 V at 1.92 Å
F ×1; neighbours 1 V at 1.72 Å
F ×1; neighbours 1 V at 1.69 Å
F ×1; neighbours 2 V at 1.81–2.20 Å
F ×1; neighbours 2 V at 1.96–2.20 Å, 1 Mg at 2.07 Å
Volume 384.0 Å³ per formula unit, formation energy -85.57 eV per formula unit

MgSiO3
Space group C2/c (No. 15), 40 atoms in the conventional cell
Cell: a = 9.538 Å, b = 8.064 Å, c = 4.823 Å, β = 97.66 °
Mg ×4; neighbours 6 O at 1.98–2.12 Å
Mg ×4; neighbours 6 O at 1.94–2.36 Å
Si ×8; neighbours 6 O at 1.69–1.87 Å
O ×8; neighbours 2 Si at 1.87 Å, 3 Mg at 2.06–2.36 Å
O ×8; neighbours 2 Si at 1.69–1.74 Å, 1 Mg at 1.94 Å
O ×8; neighbours 2 Si at 1.80 Å, 2 Mg at 1.98 Å
Volume 46.0 Å³ per formula unit, formation energy -15.19 eV per formula unit

Na10Zr4Nb4Si11SO48
Space group P1 (No. 1), 234 atoms in the conventional cell
Cell: a = 8.971 Å, b = 15.533 Å, c = 22.191 Å, α = 89.71 °, β = 89.93 °, γ = 89.90 °
Na: neighbours 6 to 9 O at 2.30–3.04 Å
Zr: neighbours 6 O at 1.97–2.32 Å
Nb: neighbours 6 O at 1.88–2.07 Å
Si: neighbours 4 O at 1.59–1.65 Å
S: neighbours 4 O at 1.46 Å
O: neighbours 0 to 1 S at 1.46 Å, 0 to 1 Zr at 1.97–2.32 Å, 0 to 1 Si at 1.59–1.65 Å, 0 to 3 Na at 2.30–3.04 Å, 0 to 1 Nb at 1.88–2.07 Å
Volume 1030.7 Å³ per formula unit, formation energy -229.76 eV per formula unit

Mn2FeC6N6
Space group P-31m (No. 162), 15 atoms in the conventional cell
Cell: a = 6.039 Å, c = 6.435 Å
Mn ×2; neighbours 6 N at 2.25 Å
Fe ×1; neighbours 6 C at 1.88 Å
C ×6; neighbours 1 N at 1.18 Å, 1 Fe at 1.88 Å
N ×6; neighbours 1 C at 1.18 Å, 2 Mn at 2.25 Å
Volume 203.3 Å³ per formula unit, formation energy 0.35 eV per formula unit
Same arrangement of atoms: Mn2RuC6N6, Mn2OsC6N6, Cd2RuC6N6, Cd2FeC6N6